## Relaxed crystal structures (computed, from a machine-learned potential, ±0.05 eV/atom)

KCa4H18B22ClO46
Space group P1 (No. 1), 92 atoms in the conventional cell
Cell: a = 6.498 Å, b = 6.563 Å, c = 23.778 Å, α = 95.53 °, β = 90.56 °, γ = 119.14 °
K: neighbours 6 O at 2.74–3.19 Å, 2 Cl at 3.21–3.30 Å
Ca: neighbours 8 to 9 O at 2.29–2.78 Å, 0 to 1 Cl at 2.73 Å
B: neighbours 3 to 4 O at 1.34–1.50 Å
H: neighbours 1 O at 0.97 Å
Cl: neighbours 1 Ca at 2.73 Å, 2 K at 3.21–3.30 Å
O: neighbours 0 to 2 B at 1.34–1.50 Å, 0 to 2 Ca at 2.29–2.78 Å, 0 to 1 K at 2.74–3.19 Å, 0 to 2 H at 0.97 Å
Volume 879.6 Å³ per formula unit, formation energy -2.367 eV/atom

Na2Ca3H2B5S2ClO18
Space group C2/c (No. 15), 132 atoms in the conventional cell
Cell: a = 10.055 Å, b = 7.785 Å, c = 18.618 Å, β = 92.82 °
Na ×8 at 0.6577 0.7776 0.0765
Ca ×4 at 0.5000 0.8926 0.2500
Ca ×8 at 0.4116 0.2412 0.4029
B ×8 at 0.8343 0.9862 0.1823
B ×8 at 0.2603 0.2301 0.2501
B ×4 at 0.5000 0.3060 0.2500
H ×8 at 0.1524 0.0569 0.4231
S ×8 at 0.6374 0.9766 0.4221
Cl ×4 at 0.5000 0.5000 0.0000
O ×8 at 0.5124 0.9544 0.3762
O ×8 at 0.6399 0.8528 0.4802
O ×8 at 0.7521 0.9563 0.3769
O ×8 at 0.6348 0.1541 0.4502
O ×8 at 0.1534 0.1425 0.2724
O ×8 at 0.7290 0.8708 0.2093
O ×8 at 0.4606 0.3978 0.1846
O ×8 at 0.3896 0.1875 0.2703
O ×8 at 0.7797 0.0342 0.1107
Volume 363.9 Å³ per formula unit, formation energy -2.539 eV/atom

Ca2H2B5ClO10
Space group P1 (No. 1), 20 atoms in the conventional cell
Cell: a = 6.252 Å, b = 6.434 Å, c = 6.541 Å, α = 73.98 °, β = 61.75 °, γ = 61.37 °
Ca ×1 at 0.8945 0.4516 0.4476
Ca ×1 at 0.0002 0.0017 0.9999
B ×1 at 0.5293 0.4740 0.1296
B ×1 at 0.3986 0.3314 0.9092
B ×1 at 0.9302 0.5519 0.9746
B ×1 at 0.5168 0.8827 0.9952
B ×1 at 0.2871 0.4494 0.5788
H ×1 at 0.5818 0.9724 0.4631
H ×1 at 0.8225 0.9282 0.5136
Cl ×1 at 0.1854 0.9806 0.5265
O ×1 at 0.7736 0.8851 0.4159
O ×1 at 0.3254 0.4472 0.3577
O ×1 at 0.4152 0.7220 0.0366
O ×1 at 0.7750 0.4213 0.1476
O ×1 at 0.5975 0.3066 0.9749
O ×1 at 0.3621 0.1088 0.9468
O ×1 at 0.4814 0.3973 0.6511
O ×1 at 0.1397 0.5118 0.0342
O ×1 at 0.7630 0.8111 0.9876
O ×1 at 0.0295 0.4857 0.7367
Volume 203.0 Å³ per formula unit, formation energy -2.697 eV/atom

Ca2H4B3ClO8
Space group P2_1/c (No. 14), 72 atoms in the conventional cell
Cell: a = 7.916 Å, b = 7.210 Å, c = 12.521 Å, β = 93.83 °
Ca ×4 at 0.5908 0.3409 0.2617
Ca ×4 at 0.0176 0.1423 0.2014
B ×4 at 0.2961 0.4985 0.1098
B ×4 at 0.8995 0.2731 0.4142
B ×4 at 0.8299 0.4130 0.0715
H ×4 at 0.7310 0.4572 0.4688
H ×4 at 0.4514 0.0707 0.4185
H ×4 at 0.3255 0.2235 0.1159
H ×4 at 0.1563 0.2908 0.4072
Cl ×4 at 0.6031 0.0618 0.1146
O ×4 at 0.7887 0.4414 0.4034
O ×4 at 0.8380 0.4255 0.1789
O ×4 at 0.0561 0.3304 0.3656
O ×4 at 0.2829 0.3156 0.1632
O ×4 at 0.9281 0.2787 0.0254
O ×4 at 0.8230 0.1252 0.3472
O ×4 at 0.5282 0.0721 0.3606
O ×4 at 0.2759 0.4761 0.9936
Volume 178.3 Å³ per formula unit, formation energy -2.419 eV/atom